Lowest-energy products of mixtures of solids, 0 K (computed, machine-learned potential)

3 PdF2 + 2 Sc → 3 Pd + 2 ScF3
Formation energies (kcal/mol): PdF2 -86; Sc 0; Pd 0; ScF3 -395.
ΔE = 3×(0) + 2×(-395) − 3×(-86) − 2×(0) = -532 ± 5 kcal/mol

PmBr3 + Au: no products of lower energy found

PdF4 + DyF3: no products of lower energy found
Al2Te3 + CdTe → CdAl2Te4   -23 ± 20 kJ/mol
3 Np2O5 + 10 Gd → 6 Np + 5 Gd2O3   -2670 ± 60 kJ/mol
Ce2O3 + Nb: no products of lower energy found
EuF3 + TlF3: no products of lower energy found
PtTe2 + Nd2Te3: no products of lower energy found
AsCl5 + 5 Ag → As + 5 AgCl   -295 ± 20 kJ/mol
PmCl3 + LiCl: no products of lower energy found
MnI2 + InI3: no products of lower energy found
Mn3N2 + PmN: no products of lower energy found

Bond lengths by coordination number

| bond | neighbours | average length, median (Å) | average length, middle 80% (Å) | crystals | example |
| --- | --- | --- | --- | --- | --- |
| Pd(IV)–F | 6 | 1.90 | 1.89–1.90 | 10 | Rb2PdF6 |

Lowest-energy products of mixtures of solids, 0 K

PdF4 + YF3: no products of lower energy found

12 P2O5 + 40 Gd ⟶ 8 Gd2O3 + 15 GdP + 9 GdPO4
Formation energies (eV): P2O5 -15.773; Gd 0.000; Gd2O3 -19.061; GdP -3.555; GdPO4 -20.229.
ΔE = 8×(-19.061) + 15×(-3.555) + 9×(-20.229) − 12×(-15.773) − 40×(0.000) ≈ -198.60 ± 0.8 eV